Polymorphs of PtCl2 (computed, ±7 meV/atom)

1) Pnnm, 68.0 Å³ per formula unit, energy above the lowest 24 meV/atom; a = 3.639 Å, b = 10.977 Å, c = 3.405 Å
   Pt: 4 Cl at 2.30 Å
   Cl: 2 Pt at 2.30 Å

2) P-1, 70.1 Å³ per formula unit, energy above the lowest 352 meV/atom; a = 4.457 Å, b = 4.749 Å, c = 7.133 Å, α = 108.8 °, β = 95.2 °, γ = 97.8 °
   Pt: 4 Cl at 2.24–2.37 Å
   Cl: 1 to 3 Pt at 2.24–2.37 Å

3) P-1, 71.6 Å³ per formula unit, energy above the lowest 308 meV/atom; a = 5.771 Å, b = 8.812 Å, c = 9.133 Å, α = 74.8 °, β = 78.2 °, γ = 75.6 °
   Pt: 3 to 4 Cl at 2.25–2.91 Å
   Cl: 1 to 2 Pt at 2.25–2.91 Å

4) R-3m, 69.8 Å³ per formula unit, energy above the lowest 0 meV/atom; a = 13.052 Å, c = 8.518 Å
   Pt: 4 Cl at 2.31 Å
   Cl: 2 Pt at 2.31 Å

5) Immm, 68.3 Å³ per formula unit, energy above the lowest 23 meV/atom; a = 3.403 Å, b = 3.565 Å, c = 11.255 Å
   Pt: 4 Cl at 2.30 Å
   Cl: 2 Pt at 2.30 Å

* * *

Lowest-energy products of mixtures of solids, 0 K

PtCl2 + AcCl3: no products of lower energy found
2 Cr2Se3 + 3 Ce = 3 Cr + Ce2Se3 + CeCrSe3   −11.62 ± 0.5 eV
GdCl3 + HgCl2: no products of lower energy found
CdO + Dy2O3: no products of lower energy found
Ho2O3 + Ac: no products of lower energy found
GdCl3 + TaCl5: no products of lower energy found
LaBr3 + NiBr2: no products of lower energy found
3 YbCl3 + 2 Y = Y2Cl3 + 3 YbCl2   −5.88 ± 0.3 eV
AcBr3 + TiBr4: no products of lower energy found
RbI + In: no products of lower energy found

* * *

Bond lengths by coordination number

| bond | neighbours | average length, median (Å) | average length, middle 80% (Å) | crystals | example |
| --- | --- | --- | --- | --- | --- |
| Pt(IV)–Cl | 6 | 2.32 | 2.31–2.33 | 4 | PtCl4 |

* * *

Polymorphs of PtH16C4N2Cl6 (±19 kJ/mol)

a) Immm, 380.9 Å³ per formula unit, energy above the lowest 0.0 kJ/mol; a = 6.938 Å, b = 9.840 Å, c = 11.161 Å
   H: 0 to 1 N at 1.02 Å, 0 to 1 C at 1.08 Å
   Pt: 6 Cl at 2.32 Å
   C: 3 H at 1.08 Å, 1 N at 1.48 Å
   N: 2 H at 1.02 Å, 2 C at 1.48 Å
   Cl: 1 Pt at 2.32 Å

b) C2/m, 379.0 Å³ per formula unit, energy above the lowest 0.3 kJ/mol; a = 12.918 Å, b = 9.983 Å, c = 6.922 Å, β = 121.9 °
   H: 0 to 1 C at 1.08 Å, 0 to 1 N at 1.02 Å
   Pt: 6 Cl at 2.32 Å
   C: 3 H at 1.08 Å, 1 N at 1.48 Å
   N: 2 H at 1.02 Å, 2 C at 1.48 Å
   Cl: 1 Pt at 2.32 Å

* * *

Polymorphs of Co3Pt (±3 kJ/mol)

1) P6_3/mmc, 47.8 Å³ per formula unit, relative energy 0.0 kJ/mol; a = 5.170 Å, c = 4.127 Å
   Co (0.160, 0.319, 0.250): 8 Co at 2.48–2.69 Å, 4 Pt at 2.58 Å
   Pt (0.333, 0.667, 0.750): 12 Co at 2.58 Å
2) R-3m, 48.7 Å³ per formula unit, relative energy 49.4 kJ/mol; a = 2.606 Å, c = 24.834 Å
   Co (0.000, 0.000, 0.755): 9 Co at 2.47–2.61 Å, 3 Pt at 2.65 Å
   Co (0.667, 0.333, 0.833): 12 Co at 2.47–2.61 Å
   Pt (0.000, 0.000, 0.000): 6 Pt at 2.61 Å, 6 Co at 2.65 Å
3) P-6m2, 48.6 Å³ per formula unit, relative energy 44.9 kJ/mol; a = 2.611 Å, c = 8.226 Å
   Co (0.000, 0.000, 0.000): 12 Co at 2.45–2.61 Å
   Co (0.667, 0.333, 0.764): 9 Co at 2.45–2.61 Å, 3 Pt at 2.65 Å
   Pt (0.000, 0.000, 0.500): 6 Pt at 2.61 Å, 6 Co at 2.65 Å

* * *

Crystal structure (±1.2 kcal/mol per atom)

### CoPt2
Space group Pa-3 (No. 205), 12 atoms in the conventional cell
Cell: a = 5.764 Å
Co ×4 at 0.0000 0.5000 0.5000; neighbours 6 Pt at 2.38 Å
Pt ×8 at 0.3700 0.1300 0.8700; neighbours 3 Co at 2.38 Å, 7 Pt at 2.60–3.20 Å
Volume 47.9 Å³ per formula unit, formation energy 44 kcal/mol